## Li3GaF6 polymorphs (computed, ±6 kJ/mol)

a) Fm-3m, 106.9 Å³ per formula unit, relative energy 205.5 kJ/mol; a = 7.533 Å
   Li: 0 to 6 F at 1.91 Å
   Ga: 6 F at 1.86 Å
   F: 1 Ga at 1.86 Å, 1 Li at 1.91 Å
b) C2/c, 98.8 Å³ per formula unit, relative energy 0.0 kJ/mol; a = 14.176 Å, b = 8.502 Å, c = 9.885 Å, β = 95.4 °
   Li: 4 to 6 F at 1.82–2.37 Å
   Ga: 6 F at 1.85–1.91 Å
   F: 2 to 3 Li at 1.82–2.37 Å, 1 Ga at 1.85–1.91 Å

---

## Solid-state reactions, energies at 0 K

2 GaF3 + La2S3 = Ga2S3 + 2 LaF3   −4.10 ± 0.3 eV
2 KCl + BaBr2 = 2 KBr + BaCl2   −0.18 ± 0.05 eV
2 ScBr3 + Y2S3 = Sc2S3 + 2 YBr3   −1.44 ± 0.3 eV
3 BeS + Al2O3 = 3 BeO + Al2S3   −0.13 ± 0.3 eV
6 BeTe + Hf3N4 = 2 Be3N2 + 3 HfTe2   −2.32 ± 0.6 eV
Sc2S3 + Y2O3 = Sc2O3 + Y2S3   −1.09 ± 0.2 eV
2 K3N + 3 CdSe = 3 K2Se + Cd3N2   −8.49 ± 0.5 eV
3 SrO + 2 NdCl3 = 3 SrCl2 + Nd2O3   −4.81 ± 0.2 eV
3 CsF + LaCl3 = 3 CsCl + LaF3   −3.26 ± 0.07 eV
6 AgCl + La2S3 = 3 Ag2S + 2 LaCl3   −2.84 ± 0.4 eV

---

## Relaxed crystal structures (±0.04 eV per atom)

### Na3GaU6F30
Space group P-3c1 (No. 165), 80 atoms in the conventional cell
Cell: a = 9.786 Å, c = 12.891 Å
Na ×4 at 0.6667 0.3333 0.8387; neighbours 6 F at 2.25–2.31 Å
Na ×2 at 0.0000 0.0000 0.0000; neighbours 12 F at 2.58–2.63 Å
U ×12 at 0.0754 0.3997 0.8978; neighbours 9 F at 2.27–2.39 Å
Ga ×2 at 0.0000 0.0000 0.7500; neighbours 6 F at 1.88 Å
F ×12 at 0.8678 0.3025 0.7835; neighbours 1 Na at 2.25 Å, 2 U at 2.30–2.39 Å
F ×12 at 0.8817 0.1885 0.9825; neighbours 2 U at 2.27–2.33 Å, 1 Na at 2.63 Å
F ×12 at 0.1198 0.5347 0.0521; neighbours 1 Na at 2.31 Å, 2 U at 2.31–2.39 Å
F ×12 at 0.8232 0.9024 0.8373; neighbours 1 Ga at 1.88 Å, 1 U at 2.33 Å, 1 Na at 2.58 Å
F ×12 at 0.3405 0.5116 0.8628; neighbours 2 U at 2.27–2.30 Å
Volume 534.5 Å³ per formula unit, formation energy -151.30 eV per formula unit
Same arrangement of atoms: Na3FeU6F30, Na3CrU6F30, Na3VU6F30, Na3Np6FeF30

### Na2ZnGaF7
Space group C2/c (No. 15), 176 atoms in the conventional cell
Cell: a = 12.426 Å, b = 7.256 Å, c = 24.237 Å, β = 99.47 °
Na ×4 at 0.5000 0.5000 0.5000; neighbours 8 F at 2.38–2.79 Å
Na ×4 at 0.5000 0.0000 0.5000; neighbours 8 F at 2.17–2.75 Å
Na ×4 at 0.2500 0.2500 0.0000; neighbours 8 F at 2.39–2.83 Å
Na ×4 at 0.5000 0.7112 0.2500; neighbours 8 F at 2.36–2.82 Å
Na ×8 at 0.7476 0.9484 0.2503; neighbours 8 F at 2.26–2.86 Å
Na ×8 at 0.1263 0.9891 0.3785; neighbours 8 F at 2.14–2.81 Å
Zn ×8 at 0.6222 0.9905 0.3720; neighbours 6 F at 1.97–2.02 Å
Zn ×8 at 0.3737 0.2378 0.3743; neighbours 6 F at 1.97–2.01 Å
Ga ×4 at 0.7500 0.7500 0.5000; neighbours 6 F at 1.86–1.91 Å
Ga ×4 at 0.5000 0.2509 0.2500; neighbours 6 F at 1.86–1.90 Å
Ga ×8 at 0.3738 0.7357 0.3748; neighbours 6 F at 1.87–1.90 Å
F ×8 at 0.4115 0.2237 0.9531; neighbours 1 Ga at 1.90 Å, 3 Na at 2.17–2.47 Å
F ×8 at 0.3342 0.3104 0.7969; neighbours 1 Ga at 1.90 Å, 3 Na at 2.26–2.52 Å
F ×8 at 0.9185 0.0618 0.7094; neighbours 1 Ga at 1.87 Å, 3 Na at 2.14–2.49 Å
F ×8 at 0.1706 0.9607 0.9685; neighbours 1 Ga at 1.91 Å, 3 Na at 2.19–2.39 Å
F ×8 at 0.5266 0.8311 0.9017; neighbours 2 Zn at 1.97 Å, 2 Na at 2.73 Å
F ×8 at 0.7220 0.1875 0.8448; neighbours 2 Zn at 1.98 Å, 2 Na at 2.56–2.81 Å
F ×8 at 0.3901 0.7525 0.7939; neighbours 1 Ga at 1.86 Å, 1 Zn at 1.99 Å, 2 Na at 2.40–2.86 Å
F ×8 at 0.3219 0.0233 0.8595; neighbours 1 Ga at 1.88 Å, 1 Zn at 2.01 Å, 2 Na at 2.55–2.67 Å
F ×8 at 0.9278 0.0032 0.8910; neighbours 1 Ga at 1.88 Å, 1 Zn at 2.01 Å, 2 Na at 2.53–2.65 Å
F ×8 at 0.6634 0.9135 0.4527; neighbours 1 Ga at 1.86 Å, 1 Zn at 2.02 Å, 2 Na at 2.57–2.83 Å
F ×8 at 0.5801 0.0577 0.2905; neighbours 1 Ga at 1.90 Å, 1 Zn at 2.02 Å, 2 Na at 2.57–2.82 Å
F ×8 at 0.5133 0.7851 0.3586; neighbours 1 Ga at 1.87 Å, 1 Zn at 2.00 Å, 2 Na at 2.57–2.66 Å
F ×8 at 0.7333 0.1906 0.3900; neighbours 1 Ga at 1.87 Å, 1 Zn at 2.00 Å, 2 Na at 2.53–2.67 Å
F ×8 at 0.3570 0.2223 0.4548; neighbours 1 Ga at 1.87 Å, 1 Zn at 2.00 Å, 2 Na at 2.51–2.79 Å
Volume 134.7 Å³ per formula unit, formation energy -32.30 eV per formula unit

### Sr2GaP2O8F2
Space group P2_1/c (No. 14), 60 atoms in the conventional cell
Cell: a = 8.175 Å, b = 7.184 Å, c = 13.458 Å, β = 107.32 °
Sr ×4 at 0.1268 0.1716 0.4258; neighbours 2 F at 2.46–2.51 Å, 7 O at 2.49–2.86 Å
Sr ×4 at 0.6753 0.1683 0.9487; neighbours 7 O at 2.43–3.36 Å, 3 F at 2.44–2.84 Å
Ga ×4 at 0.7350 0.9977 0.2104; neighbours 2 F at 1.86–1.95 Å, 4 O at 1.91–2.03 Å
P ×4 at 0.0430 0.1938 0.1311; neighbours 4 O at 1.52–1.54 Å
P ×4 at 0.5157 0.1073 0.6559; neighbours 4 O at 1.49–1.58 Å
O ×4 at 0.9077 0.0514 0.1416; neighbours 1 P at 1.54 Å, 1 Ga at 1.94 Å, 2 Sr at 2.85 Å
O ×4 at 0.9463 0.3408 0.0527; neighbours 1 P at 1.54 Å, 3 Sr at 2.49–2.57 Å
O ×4 at 0.6998 0.4819 0.1767; neighbours 1 P at 1.58 Å, 1 Sr at 2.63 Å
O ×4 at 0.3822 0.0206 0.5675; neighbours 1 P at 1.49 Å, 2 Sr at 2.57–2.61 Å
O ×4 at 0.1277 0.2832 0.2382; neighbours 1 P at 1.54 Å, 1 Ga at 1.91 Å, 1 Sr at 2.65 Å
O ×4 at 0.4679 0.1054 0.7573; neighbours 1 P at 1.53 Å, 1 Ga at 1.98 Å, 1 Sr at 2.67 Å
O ×4 at 0.8278 0.6022 0.4138; neighbours 1 P at 1.52 Å, 2 Sr at 2.43–2.64 Å
O ×4 at 0.5811 0.2031 0.1297; neighbours 1 P at 1.54 Å, 1 Ga at 2.03 Å, 2 Sr at 2.78–3.36 Å
F ×4 at 0.3687 0.3725 0.4216; neighbours 1 Ga at 1.95 Å, 3 Sr at 2.44–2.84 Å
F ×4 at 0.8159 0.1572 0.3228; neighbours 1 Ga at 1.86 Å, 2 Sr at 2.51–2.63 Å
Volume 188.7 Å³ per formula unit, formation energy -43.68 eV per formula unit

### Rb3GaF6
Space group Fm-3m (No. 225), 40 atoms in the conventional cell
Cell: a = 8.942 Å
Rb ×8 at 0.2500 0.2500 0.7500; neighbours 12 F at 3.18 Å
Rb ×4 at 0.0000 0.0000 0.5000; neighbours 6 F at 2.59 Å
Ga ×4 at 0.0000 0.5000 0.5000; neighbours 6 F at 1.88 Å
F ×24 at 0.7105 0.0000 0.5000; neighbours 1 Ga at 1.88 Å, 5 Rb at 2.59–3.18 Å
Volume 178.7 Å³ per formula unit, formation energy -30.52 eV per formula unit
Same arrangement of atoms: Cs3FeF6, Cs3ScBr6, Cs3DyCl6, Rb3AsF6

### SrGaF5
Space group P1 (No. 1), 56 atoms in the conventional cell
Cell: a = 7.214 Å, b = 10.613 Å, c = 10.697 Å, α = 83.87 °, β = 71.50 °, γ = 71.45 °
Sr ×1 at 0.9412 0.8228 0.2775; neighbours 9 F at 2.42–3.19 Å
Sr ×1 at 0.0293 0.1626 0.7283; neighbours 11 F at 2.43–3.18 Å
Sr ×1 at 0.2080 0.7294 0.8314; neighbours 9 F at 2.43–2.70 Å
Sr ×1 at 0.7507 0.2714 0.1733; neighbours 9 F at 2.39–2.81 Å
Sr ×1 at 0.7471 0.8221 0.6827; neighbours 10 F at 2.43–3.24 Å
Sr ×1 at 0.2180 0.1799 0.3190; neighbours 10 F at 2.43–3.23 Å
Sr ×1 at 0.3948 0.3289 0.8162; neighbours 9 F at 2.38–3.27 Å
Sr ×1 at 0.5630 0.6822 0.1856; neighbours 9 F at 2.43–3.25 Å
Ga ×1 at 0.6938 0.9998 0.0009; neighbours 6 F at 1.82–1.96 Å
Ga ×1 at 0.6472 0.1450 0.5149; neighbours 6 F at 1.86–1.95 Å
Ga ×1 at 0.3267 0.8490 0.4846; neighbours 6 F at 1.85–1.93 Å
Ga ×1 at 0.1715 0.4851 0.1515; neighbours 6 F at 1.86–1.94 Å
Ga ×1 at 0.7907 0.5171 0.8544; neighbours 6 F at 1.86–1.93 Å
Ga ×1 at 0.2023 0.0085 0.9923; neighbours 6 F at 1.83–1.99 Å
Ga ×1 at 0.9853 0.4969 0.5045; neighbours 6 F at 1.86 Å
Ga ×1 at 0.4873 0.4970 0.5017; neighbours 6 F at 1.86–1.88 Å
F ×1 at 0.5063 0.1967 0.3888; neighbours 1 Ga at 1.87 Å, 2 Sr at 2.48–2.64 Å
F ×1 at 0.1023 0.8200 0.6165; neighbours 1 Ga at 1.87 Å, 2 Sr at 2.43–2.64 Å
F ×1 at 0.9125 0.6113 0.2013; neighbours 1 Ga at 1.87 Å, 2 Sr at 2.45–2.56 Å
F ×1 at 0.6938 0.3802 0.8323; neighbours 1 Ga at 1.87 Å, 2 Sr at 2.45–2.78 Å
F ×1 at 0.7435 0.5242 0.4617; neighbours 2 Ga at 1.87 Å
F ×1 at 0.2306 0.4687 0.5432; neighbours 2 Ga at 1.87 Å
F ×1 at 0.4789 0.9357 0.9896; neighbours 2 Ga at 1.89–1.92 Å, 1 Sr at 3.25 Å
F ×1 at 0.4050 0.1547 0.6528; neighbours 1 Ga at 1.88 Å, 2 Sr at 2.55–2.65 Å
F ×1 at 0.2120 0.8754 0.3423; neighbours 1 Ga at 1.91 Å, 3 Sr at 2.50–3.23 Å
F ×1 at 0.0528 0.3476 0.1593; neighbours 1 Ga at 1.90 Å, 2 Sr at 2.51–2.61 Å
F ×1 at 0.5462 0.6603 0.8785; neighbours 1 Ga at 1.89 Å, 2 Sr at 2.51–2.88 Å
F ×1 at 0.7331 0.9636 0.4803; neighbours 1 Ga at 1.86 Å, 2 Sr at 2.51–2.53 Å
F ×1 at 0.2380 0.0302 0.5134; neighbours 1 Ga at 1.85 Å, 2 Sr at 2.49–2.58 Å
F ×1 at 0.2178 0.5197 0.9721; neighbours 1 Ga at 1.86 Å, 2 Sr at 2.50–2.55 Å
F ×1 at 0.7420 0.4889 0.0351; neighbours 1 Ga at 1.86 Å, 2 Sr at 2.48–2.60 Å
F ×1 at 0.5733 0.8369 0.3497; neighbours 1 Ga at 1.88 Å, 2 Sr at 2.48–2.56 Å
F ×1 at 0.7903 0.1028 0.6393; neighbours 1 Ga at 1.87 Å, 3 Sr at 2.48–3.27 Å
F ×1 at 0.9147 0.6517 0.8434; neighbours 1 Ga at 1.89 Å, 2 Sr at 2.47–2.64 Å
F ×1 at 0.4221 0.3538 0.1238; neighbours 1 Ga at 1.86 Å, 2 Sr at 2.46–2.98 Å
F ×1 at 0.9088 0.0761 0.9997; neighbours 2 Ga at 1.96–1.99 Å, 2 Sr at 2.65–2.89 Å
F ×1 at 0.9608 0.6764 0.4652; neighbours 1 Ga at 1.87 Å, 2 Sr at 2.42–2.68 Å
F ×1 at 0.0097 0.3179 0.5449; neighbours 1 Ga at 1.87 Å, 2 Sr at 2.43–2.70 Å
F ×1 at 0.4030 0.5454 0.6789; neighbours 1 Ga at 1.87 Å, 2 Sr at 2.43–2.60 Å
F ×1 at 0.5683 0.4528 0.3238; neighbours 1 Ga at 1.87 Å, 2 Sr at 2.39–2.71 Å
F ×1 at 0.2604 0.9537 0.8203; neighbours 1 Ga at 1.87 Å, 3 Sr at 2.51–3.24 Å
F ×1 at 0.1076 0.0695 0.1622; neighbours 1 Ga at 1.84 Å, 3 Sr at 2.59–3.19 Å
F ×1 at 0.2002 0.1746 0.9248; neighbours 1 Ga at 1.83 Å, 2 Sr at 2.45–2.79 Å
F ×1 at 0.1642 0.8451 0.0484; neighbours 1 Ga at 1.85 Å, 2 Sr at 2.50–2.63 Å
F ×1 at 0.5875 0.3273 0.5667; neighbours 2 Ga at 1.86–1.95 Å, 1 Sr at 2.59 Å
F ×1 at 0.3878 0.6662 0.4372; neighbours 2 Ga at 1.86–1.93 Å, 1 Sr at 2.60 Å
F ×1 at 0.1427 0.4345 0.3351; neighbours 2 Ga at 1.87–1.94 Å, 1 Sr at 2.59 Å
F ×1 at 0.8201 0.5632 0.6711; neighbours 2 Ga at 1.86–1.93 Å, 1 Sr at 2.64 Å
F ×1 at 0.5563 0.0840 0.1613; neighbours 1 Ga at 1.85 Å, 2 Sr at 2.45–2.81 Å
F ×1 at 0.8686 0.9149 0.8452; neighbours 1 Ga at 1.85 Å, 3 Sr at 2.58–3.18 Å
F ×1 at 0.7765 0.8435 0.0912; neighbours 1 Ga at 1.85 Å, 2 Sr at 2.58 Å
F ×1 at 0.6109 0.1483 0.9057; neighbours 1 Ga at 1.82 Å, 2 Sr at 2.38–3.05 Å
F ×1 at 0.4666 0.7988 0.6114; neighbours 1 Ga at 1.87 Å, 2 Sr at 2.46–2.70 Å
F ×1 at 0.8644 0.1790 0.3784; neighbours 1 Ga at 1.87 Å, 2 Sr at 2.43–2.57 Å
F ×1 at 0.0464 0.3877 0.8030; neighbours 1 Ga at 1.87 Å, 2 Sr at 2.44–2.65 Å
F ×1 at 0.2664 0.6214 0.1836; neighbours 1 Ga at 1.89 Å, 2 Sr at 2.43–2.62 Å
Volume 92.0 Å³ per formula unit, formation energy -24.67 eV per formula unit

### Tl3GaF6
Space group Fm-3m (No. 225), 40 atoms in the conventional cell
Cell: a = 8.949 Å
Tl ×8 at 0.7500 0.7500 0.2500
Tl ×4 at 0.5000 0.5000 0.5000; neighbours 6 F at 2.59 Å
Ga ×4 at 0.0000 0.0000 0.0000; neighbours 6 F at 1.88 Å
F ×24 at 0.7104 0.0000 0.5000; neighbours 1 Ga at 1.88 Å, 1 Tl at 2.59 Å
Volume 179.2 Å³ per formula unit, formation energy -22.32 eV per formula unit

---

## Mixtures of solids and their lowest-energy products at 0 K

GaF3 + CeF3: no products of lower energy found

CeN + Y ⟶ Ce + YN
Formation energies (kJ/mol): CeN -308; Y 0; Ce 0; YN -372.
ΔE = 1×(0) + 1×(-372) − 1×(-308) − 1×(0) = -64 ± 20 kJ/mol

CaI2 + Hg: no products of lower energy found

BeBr2 + Eu ⟶ Be + EuBr2
Formation energies (kJ/mol): BeBr2 -354; Eu 0; Be 0; EuBr2 -699.
ΔE = 1×(0) + 1×(-699) − 1×(-354) − 1×(0) = -345 ± 8 kJ/mol

---

4 GaF3 + 3 Th = 4 Ga + 3 ThF4   -1803 ± 40 kJ/mol
3 ThI4 + 4 Y = 3 Th + 4 YI3   -516 ± 40 kJ/mol
Sb2O3 + 2 In = 2 Sb + In2O3   -214 ± 13 kJ/mol
SrBr2 + SnBr2: no products of lower energy found
CdCl2 + SbCl5: no products of lower energy found
PbS + Cd = Pb + CdS   -59 ± 10 kJ/mol
CdSe + Zr = Cd + ZrSe   -163 ± 11 kJ/mol
CdBr2 + AcBr3: no products of lower energy found
ZnTe + Na2Te: no products of lower energy found
SbCl5 + TlCl = TlSbCl6   -66 ± 6 kJ/mol

---

## Solid-state reactions, energies at 0 K

2 GaF3 + La2O3 ⟶ Ga2O3 + 2 LaF3
Formation energies (eV): GaF3 -11.76; La2O3 -18.57; Ga2O3 -11.39; LaF3 -17.87.
ΔE = 1×(-11.39) + 2×(-17.87) − 2×(-11.76) − 1×(-18.57) = -5.04 ± 0.2 eV

2 AgF + BaSe ⟶ Ag2Se + BaF2
Formation energies (eV): AgF -2.115; BaSe -4.789; Ag2Se -0.429; BaF2 -12.581.
ΔE = 1×(-0.429) + 1×(-12.581) − 2×(-2.115) − 1×(-4.789) ≈ -3.99 ± 0.18 eV

3 SrS + Nd2O3 ⟶ 3 SrO + Nd2S3
Formation energies (eV): SrS -4.971; Nd2O3 -18.724; SrO -6.148; Nd2S3 -12.107.
ΔE = 3×(-6.148) + 1×(-12.107) − 3×(-4.971) − 1×(-18.724) ≈ 3.09 ± 0.3 eV

---

## GaF3 polymorphs (±7 meV/atom)

A) R-3c, 45.5 Å³ per formula unit, relative energy 0 meV/atom
   Ga: 6 F at 1.88 Å
   F: 2 Ga at 1.88 Å
B) P1, 81.0 Å³ per formula unit, relative energy 2148 meV/atom
   Ga: 2 F at 2.03 Å
   Ga: 2 F at 2.04 Å
   F: 2 Ga at 2.03–2.05 Å
   F: 2 Ga at 2.04 Å

---

## Mixtures of solids and their lowest-energy products at 0 K

GaF3 + Re: no products of lower energy found
2 Zr3N4 + 5 Y -> 5 YN + 3 Zr2N   −178 ± 40 kcal/mol